Crystal structures of MgCoFe2Ti3P6O24 (calculated, ±20 kJ/mol)

A) P1, 444.4 Å³ per formula unit, energy above the lowest 1.8 kJ/mol; a = 8.366 Å, b = 8.490 Å, c = 8.545 Å, α = 61.3 °, β = 61.4 °, γ = 62.1 °
   Mg: 6 O at 2.00–2.36 Å
   Ti: 6 O at 1.86–2.14 Å
   Fe: 6 O at 2.06–2.35 Å
   Co: 6 O at 1.94–2.35 Å
   P: 4 O at 1.48–1.57 Å
   O: 1 P at 1.48–1.57 Å, 0 to 1 Mg at 2.00–2.36 Å, 0 to 1 Ti at 1.86–2.14 Å, 0 to 1 Fe at 2.06–2.35 Å, 0 to 1 Co at 1.94–2.35 Å
B) R3, 450.7 Å³ per formula unit, energy above the lowest 118.6 kJ/mol; a = 8.612 Å, c = 21.053 Å
   Mg: 6 O at 2.00–2.06 Å
   Ti: 6 O at 1.84–2.08 Å
   Fe: 6 O at 2.16–2.24 Å
   Co: 6 O at 2.03–2.15 Å
   P: 4 O at 1.50–1.55 Å
   O: 1 P at 1.50–1.55 Å, 0 to 1 Mg at 2.00–2.06 Å, 0 to 1 Ti at 1.84–2.08 Å, 0 to 1 Fe at 2.16–2.24 Å, 0 to 1 Co at 2.03–2.15 Å
C) R3, 451.4 Å³ per formula unit, energy above the lowest 200.0 kJ/mol; a = 8.615 Å, c = 21.066 Å
   Mg: 6 O at 2.01 Å
   Ti: 6 O at 1.85–2.12 Å, 0 to 1 Fe at 2.83 Å
   Fe: 6 O at 2.11–2.24 Å, 0 to 1 Ti at 2.83 Å
   Co: 6 O at 1.98–2.12 Å
   P: 4 O at 1.47–1.55 Å
   O: 1 P at 1.47–1.55 Å, 0 to 1 Ti at 1.85–2.12 Å, 0 to 1 Fe at 2.11–2.24 Å, 0 to 1 Co at 1.98–2.12 Å, 0 to 1 Mg at 2.01 Å
D) R3, 452.6 Å³ per formula unit, energy above the lowest 101.6 kJ/mol; a = 8.636 Å, c = 21.020 Å
   Mg: 6 O at 1.99–2.12 Å
   Ti: 6 O at 1.83–2.10 Å, 0 to 1 Co at 2.50 Å
   Fe: 6 O at 2.16–2.20 Å
   Co: 6 O at 2.02–2.19 Å, 1 Ti at 2.50 Å
   P: 4 O at 1.51–1.56 Å
   O: 1 P at 1.51–1.56 Å, 0 to 1 Ti at 1.83–2.10 Å, 0 to 1 Mg at 1.99–2.12 Å, 0 to 1 Fe at 2.16–2.20 Å, 0 to 1 Co at 2.02–2.19 Å
E) R3, 450.4 Å³ per formula unit, energy above the lowest 102.6 kJ/mol; a = 8.629 Å, c = 20.970 Å
   Mg: 6 O at 2.13 Å
   Ti: 6 O at 1.84–2.09 Å, 0 to 1 Co at 2.58 Å
   Fe: 6 O at 2.05–2.24 Å, 0 to 1 Co at 2.50 Å
   Co: 6 O at 2.06–2.08 Å, 1 Fe at 2.50 Å, 1 Ti at 2.58 Å
   P: 4 O at 1.51–1.55 Å
   O: 1 P at 1.51–1.55 Å, 0 to 1 Ti at 1.84–2.09 Å, 0 to 1 Co at 2.06–2.08 Å, 0 to 1 Mg at 2.13 Å, 0 to 1 Fe at 2.05–2.24 Å
F) P1, 443.2 Å³ per formula unit, energy above the lowest 0.0 kJ/mol; a = 8.383 Å, b = 8.446 Å, c = 8.507 Å, α = 61.6 °, β = 61.6 °, γ = 62.3 °
   Mg: 6 O at 2.11–2.33 Å
   Ti: 6 O at 1.86–2.13 Å
   Fe: 6 O at 2.03–2.42 Å
   Co: 6 O at 1.95–2.34 Å
   P: 4 O at 1.48–1.57 Å
   O: 1 P at 1.48–1.57 Å, 0 to 2 Fe at 2.03–2.42 Å, 0 to 1 Ti at 1.86–2.13 Å, 0 to 1 Co at 1.95–2.34 Å, 0 to 1 Mg at 2.11–2.33 Å

---

Crystal structures of MgCoHO2 (±0.8 kcal/mol)

a) R3m, 54.4 Å³ per formula unit, relative energy 8.9 kcal/mol
   Mg: 4 O at 1.97–2.04 Å
   Co: 3 O at 1.94 Å
   H: 1 O at 0.98 Å
   O: 3 Co at 1.94 Å, 1 Mg at 1.97 Å
   O: 1 H at 0.98 Å, 3 Mg at 2.04 Å

b) Cm, 56.7 Å³ per formula unit, relative energy 0.0 kcal/mol
   Mg: 4 O at 1.95–1.97 Å
   Co: 2 O at 1.86 Å
   H: 1 O at 0.97 Å
   O: 1 H at 0.97 Å, 1 Co at 1.87 Å, 1 Mg at 1.97 Å
   O: 1 Co at 1.86 Å, 3 Mg at 1.95 Å

---

Crystal structures of MgCoO2 (±7 meV/atom)

A) P2_1/m, 37.4 Å³ per formula unit, relative energy 0 meV/atom; a = 7.298 Å, b = 2.977 Å, c = 7.299 Å, β = 109.5 °
   Mg (0.312, 0.250, 0.435): 6 O at 2.08–2.10 Å
   Mg (0.439, 0.750, 0.811): 6 O at 2.09 Å
   Co (0.936, 0.750, 0.314): 6 O at 2.12 Å
   Co (0.188, 0.750, 0.060): 6 O at 2.11–2.13 Å
   O (0.936, 0.750, 0.811): 1 Mg at 2.08 Å, 5 Co at 2.11 Å
   O (0.682, 0.750, 0.064): 3 Mg at 2.09 Å, 3 Co at 2.12 Å
   O (0.807, 0.250, 0.439): 3 Mg at 2.09 Å, 3 Co at 2.12 Å
   O (0.440, 0.750, 0.315): 5 Mg at 2.10 Å, 1 Co at 2.13 Å
B) C2/m, 48.2 Å³ per formula unit, relative energy 223 meV/atom; a = 15.944 Å, b = 2.963 Å, c = 8.172 Å, β = 91.1 °
   Mg (0.634, 0.500, 0.426): 5 O at 1.97–2.20 Å
   Mg (0.565, 0.500, 0.754): 5 O at 1.92–2.17 Å
   Co (0.287, 0.000, 0.250): 4 O at 1.93–2.05 Å
   Co (0.608, 0.000, 0.125): 4 O at 1.88–2.09 Å
   O (0.291, 0.000, 0.706): 3 Co at 1.98–2.09 Å, 2 Mg at 2.20 Å
   O (0.381, 0.000, 0.104): 2 Co at 1.88–1.93 Å, 2 Mg at 2.06 Å
   O (0.386, 0.000, 0.414): 4 Mg at 2.01–2.17 Å, 1 Co at 2.05 Å
   O (0.555, 0.500, 0.238): 2 Mg at 1.92–1.97 Å, 2 Co at 1.95 Å
C) R3m, 38.2 Å³ per formula unit, relative energy 185 meV/atom; a = 2.932 Å, c = 15.396 Å
   Mg (0.667, 0.333, 0.165): 6 O at 2.10–2.15 Å
   Co (0.667, 0.333, 0.334): 6 O at 2.12 Å
   O (0.333, 0.667, 0.084): 3 Mg at 2.10 Å, 3 Co at 2.12 Å
   O (0.333, 0.667, 0.251): 3 Co at 2.13 Å, 3 Mg at 2.15 Å

---

Crystal structures of MgCoO3 (±0.8 kcal/mol)

1) Amm2, 56.9 Å³ per formula unit, energy above the lowest 19.7 kcal/mol; a = 3.214 Å, b = 3.735 Å, c = 9.485 Å
   Mg (0.500, 0.500, 0.153): 6 O at 1.98–2.13 Å
   Co (0.000, 0.500, 0.471): 5 O at 1.71–1.93 Å
   O (0.000, 0.500, 0.005): 2 Co at 1.90 Å, 2 Mg at 2.13 Å
   O (0.000, 0.500, 0.290): 1 Co at 1.71 Å, 2 Mg at 2.07 Å
   O (0.500, 0.000, 0.083): 2 Co at 1.93 Å, 2 Mg at 1.98 Å

2) P-1, 46.6 Å³ per formula unit, energy above the lowest 0.0 kcal/mol; a = 4.862 Å, b = 4.872 Å, c = 5.287 Å, α = 116.8 °, β = 90.7 °, γ = 119.2 °
   Mg (0.356, 0.720, 0.081): 6 O at 1.99–2.18 Å
   Co (0.165, 0.317, 0.480): 6 O at 1.83–1.90 Å
   O (0.783, 0.826, 0.267): 2 Co at 1.83–1.90 Å, 2 Mg at 2.00–2.17 Å
   O (0.043, 0.485, 0.267): 2 Co at 1.89 Å, 2 Mg at 1.99–2.12 Å
   O (0.437, 0.224, 0.269): 2 Co at 1.84–1.88 Å, 2 Mg at 2.00–2.18 Å

3) C2/c, 48.4 Å³ per formula unit, energy above the lowest 8.4 kcal/mol; a = 9.445 Å, b = 8.404 Å, c = 4.893 Å, β = 94.7 °
   Mg (0.717, 0.891, 0.280): 5 O at 1.96–2.21 Å
   Co (0.500, 0.583, 0.250): 6 O at 1.85–1.91 Å
   Co (0.500, 0.235, 0.250): 6 O at 1.77–1.98 Å
   O (0.897, 0.917, 0.069): 3 Co at 1.88–1.98 Å, 1 Mg at 2.07 Å
   O (0.611, 0.726, 0.458): 2 Co at 1.85–1.87 Å, 2 Mg at 1.96–2.21 Å
   O (0.626, 0.902, 0.897): 1 Co at 1.77 Å, 2 Mg at 2.00–2.04 Å

4) Pnma, 43.7 Å³ per formula unit, energy above the lowest 6.4 kcal/mol; a = 5.080 Å, b = 7.104 Å, c = 4.845 Å
   Mg (0.070, 0.250, 0.482): 8 O at 2.00–2.53 Å
   Co (0.000, 0.000, 0.000): 6 O at 1.86–1.90 Å
   O (0.555, 0.750, 0.372): 2 Co at 1.90 Å, 2 Mg at 2.00–2.03 Å
   O (0.310, 0.434, 0.186): 2 Co at 1.86 Å, 3 Mg at 2.03–2.53 Å

---

Crystal structures of MgCoSi2O6 (±1.5 kcal/mol)

1) Pbca, 103.4 Å³ per formula unit, relative energy 0.0 kcal/mol; a = 5.162 Å, b = 18.152 Å, c = 8.824 Å
   Mg: 6 O at 2.02–2.14 Å
   Co: 6 O at 1.99–2.43 Å
   Si: 4 O at 1.59–1.67 Å
   O: 1 to 2 Si at 1.59–1.67 Å, 0 to 2 Mg at 2.02–2.14 Å, 1 Co at 1.99–2.43 Å

2) C2/c, 100.7 Å³ per formula unit, relative energy 3.9 kcal/mol; a = 9.391 Å, b = 8.828 Å, c = 4.967 Å, β = 101.9 °
   Mg: 6 O at 1.99–2.31 Å
   Co: 6 O at 2.06–2.16 Å
   Si: 4 O at 1.58–1.67 Å
   O: 1 to 2 Si at 1.58–1.67 Å, 1 Mg at 1.99–2.31 Å, 0 to 2 Co at 2.06–2.16 Å

---

Crystal structures of MgCoTiV4O12 (±12 kJ/mol)

1) C2, 235.4 Å³ per formula unit, relative energy 0.0 kJ/mol; a = 10.555 Å, b = 8.442 Å, c = 5.653 Å, β = 110.9 °
   Mg: 4 O at 1.99 Å
   Ti: 6 O at 1.80–2.10 Å
   V: 4 to 5 O at 1.68–2.14 Å
   Co: 6 O at 2.06–2.11 Å
   O: 1 to 2 V at 1.68–2.14 Å, 0 to 1 Ti at 1.80–2.10 Å, 0 to 1 Co at 2.06–2.11 Å, 0 to 1 Mg at 1.99 Å

2) C2, 230.5 Å³ per formula unit, relative energy 2.9 kJ/mol; a = 11.048 Å, b = 8.576 Å, c = 5.331 Å, β = 114.1 °
   Mg: 6 O at 2.03–2.25 Å
   Ti: 6 O at 1.90–2.01 Å
   V: 4 to 5 O at 1.69–2.14 Å
   Co: 6 O at 2.01–2.31 Å
   O: 1 to 2 V at 1.69–2.14 Å, 0 to 1 Ti at 1.90–2.01 Å, 0 to 1 Mg at 2.03–2.25 Å, 0 to 1 Co at 2.01–2.31 Å

3) C2, 258.0 Å³ per formula unit, relative energy 114.4 kJ/mol; a = 10.630 Å, b = 9.171 Å, c = 5.443 Å, β = 103.5 °
   Mg: 6 O at 2.04–2.14 Å
   Ti: 6 O at 1.89–2.12 Å
   V: 4 to 5 O at 1.70–2.08 Å
   Co: 6 O at 1.97–2.28 Å
   O: 1 to 2 V at 1.70–2.08 Å, 0 to 1 Ti at 1.89–2.12 Å, 0 to 1 Co at 1.97–2.28 Å, 0 to 1 Mg at 2.04–2.14 Å